# Crystal structures of MgSc2Nb2O8 (computed, ±8 kJ/mol)

a) P1, 150.0 Å³ per formula unit, energy above the lowest 0.0 kJ/mol
   Mg: 6 O at 1.95–2.33 Å
   Sc: 6 O at 2.03–2.40 Å
   Nb: 6 O at 1.93–2.25 Å, 1 Nb at 2.65 Å
   O: 1 to 2 Sc at 2.03–2.40 Å, 1 to 2 Nb at 1.93–2.25 Å, 0 to 1 Mg at 1.95–2.33 Å

b) P1, 157.7 Å³ per formula unit, energy above the lowest 68.7 kJ/mol
   Mg: 4 O at 1.92–1.99 Å
   Sc: 5 to 6 O at 1.96–2.46 Å
   Nb: 6 O at 1.92–2.27 Å, 1 Nb at 2.69 Å
   O: 1 to 2 Nb at 1.92–2.27 Å, 1 to 2 Sc at 1.96–2.46 Å, 0 to 1 Mg at 1.92–1.99 Å

c) P1, 150.6 Å³ per formula unit, energy above the lowest 48.1 kJ/mol
   Mg: 6 O at 1.97–2.10 Å
   Sc: 6 O at 2.02–2.20 Å
   Nb: 6 O at 1.90–2.37 Å, 1 Nb at 2.72 Å
   O: 0 to 1 Mg at 1.97–2.10 Å, 1 to 2 Nb at 1.90–2.37 Å, 1 to 2 Sc at 2.02–2.20 Å

* * *

# Crystal structures of MgSc2O4 (±7 meV/atom)

a) Fd-3m, 83.0 Å³ per formula unit, relative energy 0 meV/atom
   Mg: 4 O at 2.02 Å
   Sc: 6 O at 2.11 Å
   O: 1 Mg at 2.02 Å, 3 Sc at 2.11 Å
b) P2_1/c, 78.9 Å³ per formula unit, relative energy 111 meV/atom
   Mg: 4 O at 1.96–2.12 Å
   Sc: 6 O at 2.05–2.19 Å
   Sc: 6 O at 2.05–2.21 Å
   O: 3 Sc at 2.05–2.21 Å, 1 Mg at 2.05 Å
   O: 1 Mg at 1.96 Å, 3 Sc at 2.09–2.19 Å
   O: 3 Sc at 2.05–2.07 Å, 1 Mg at 2.12 Å
   O: 1 Mg at 2.03 Å, 3 Sc at 2.11–2.18 Å

* * *

# Crystal structures of MgSc2S4

1) Pnma, 146.7 Å³ per formula unit, relative energy 66 meV/atom; a = 12.678 Å, b = 7.376 Å, c = 6.275 Å
   Mg: 4 S at 2.36–2.44 Å
   Sc: 6 S at 2.51–2.64 Å
   S: 1 Mg at 2.36–2.44 Å, 3 Sc at 2.51–2.64 Å
2) Pnma, 135.5 Å³ per formula unit, relative energy 313 meV/atom; a = 6.902 Å, b = 7.198 Å, c = 10.910 Å
   Mg: 6 S at 2.50–2.84 Å
   Sc: 6 to 7 S at 2.39–2.90 Å
   S: 0 to 2 Mg at 2.50–2.84 Å, 2 to 4 Sc at 2.39–2.90 Å
3) Pnma, 135.7 Å³ per formula unit, relative energy 72 meV/atom; a = 12.023 Å, b = 3.618 Å, c = 12.478 Å
   Mg: 7 S at 2.58–3.05 Å
   Sc: 6 S at 2.53–2.63 Å
   S: 2 to 4 Sc at 2.53–2.63 Å, 0 to 3 Mg at 2.58–3.05 Å
4) P-1, 162.4 Å³ per formula unit, relative energy 227 meV/atom; a = 6.824 Å, b = 7.894 Å, c = 12.266 Å, α = 99.1 °, β = 95.3 °, γ = 90.1 °
   Mg: 4 to 6 S at 2.39–2.70 Å
   Sc: 4 to 6 S at 2.40–2.65 Å
   S: 2 to 3 Sc at 2.40–2.65 Å, 0 to 2 Mg at 2.39–2.70 Å
5) Fd-3m, 149.1 Å³ per formula unit, relative energy 0 meV/atom; a = 10.605 Å
   Mg: 4 S at 2.44 Å
   Sc: 6 S at 2.57 Å
   S: 1 Mg at 2.44 Å, 3 Sc at 2.57 Å
6) Pca2_1, 131.6 Å³ per formula unit, relative energy 64 meV/atom; a = 12.041 Å, b = 7.131 Å, c = 12.262 Å
   Mg: 6 S at 2.51–2.61 Å
   Sc: 6 to 7 S at 2.52–2.81 Å
   S: 3 to 4 Sc at 2.52–2.81 Å, 1 to 2 Mg at 2.51–2.61 Å